Crystal structures (computed, ±1.2 kcal/mol per atom)

K2Be2CoO6F8
Space group Pc (No. 7), 38 atoms in the conventional cell
Cell: a = 6.400 Å, b = 11.134 Å, c = 7.556 Å, β = 108.84 °
K ×2; neighbours 6 F at 2.51–2.71 Å, 3 O at 3.06–3.12 Å
K ×2; neighbours 6 F at 2.53–2.73 Å, 4 O at 2.99–3.35 Å
Be ×2; neighbours 4 F at 1.51–1.62 Å
Be ×2; neighbours 4 F at 1.51–1.60 Å
Co ×2; neighbours 6 O at 1.75–1.85 Å
O ×2; neighbours 1 Co at 1.75 Å, 1 K at 2.99 Å
O ×2; neighbours 1 Co at 1.81 Å, 1 K at 3.06 Å
O ×2; neighbours 1 Co at 1.79 Å, 2 K at 3.01–3.35 Å
O ×2; neighbours 1 Co at 1.82 Å, 1 K at 3.10 Å
O ×2; neighbours 1 Co at 1.85 Å, 1 K at 3.05 Å
O ×2; neighbours 1 Co at 1.84 Å, 1 K at 3.12 Å
F ×2; neighbours 1 Be at 1.51 Å, 2 K at 2.53–2.60 Å
F ×2; neighbours 1 Be at 1.51 Å, 2 K at 2.51–2.58 Å
F ×2; neighbours 1 Be at 1.62 Å, 1 K at 2.71 Å
F ×2; neighbours 1 Be at 1.60 Å, 1 K at 2.71 Å
F ×2; neighbours 1 Be at 1.55 Å, 2 K at 2.62–2.65 Å
F ×2; neighbours 1 Be at 1.56 Å, 2 K at 2.69–2.73 Å
F ×2; neighbours 1 Be at 1.54 Å, 1 K at 2.58 Å
F ×2; neighbours 1 Be at 1.55 Å, 1 K at 2.61 Å
Volume 254.8 Å³ per formula unit, formation energy -604 kcal/mol

---

Be3Co2N2F12
Space group P2_13 (No. 198), 76 atoms in the conventional cell
Cell: a = 9.755 Å
Be ×12; neighbours 4 F at 1.54 Å
Co ×4; neighbours 6 F at 1.90 Å
Co ×4; neighbours 6 F at 1.89 Å
N ×4
N ×4
F ×12; neighbours 1 Be at 1.55 Å, 1 Co at 1.90 Å
F ×12; neighbours 1 Be at 1.55 Å, 1 Co at 1.90 Å
F ×12; neighbours 1 Be at 1.54 Å, 1 Co at 1.89 Å
F ×12; neighbours 1 Be at 1.55 Å, 1 Co at 1.90 Å
Volume 232.1 Å³ per formula unit, formation energy -880 kcal/mol
Same arrangement of atoms: Ni2N2S3O12, Fe2N2S3O12, Co2N2S3O12

---

Rb2Be2CoO6F8
Space group Pc (No. 7), 38 atoms in the conventional cell
Cell: a = 6.709 Å, b = 11.336 Å, c = 7.594 Å, β = 107.98 °
Rb ×2; neighbours 6 F at 2.63–2.89 Å, 4 O at 3.19–3.72 Å
Rb ×2; neighbours 6 F at 2.64–2.86 Å, 4 O at 3.11–3.50 Å
Be ×2; neighbours 4 F at 1.51–1.63 Å
Be ×2; neighbours 4 F at 1.51–1.61 Å
Co ×2; neighbours 6 O at 1.74–1.85 Å
O ×2; neighbours 1 Co at 1.74 Å, 1 Rb at 3.13 Å
O ×2; neighbours 1 Co at 1.80 Å, 1 Rb at 3.19 Å
O ×2; neighbours 1 Co at 1.79 Å, 2 Rb at 3.11–3.50 Å
O ×2; neighbours 1 Co at 1.83 Å, 2 Rb at 3.19–3.72 Å
O ×2; neighbours 1 Co at 1.85 Å, 1 Rb at 3.18 Å
O ×2; neighbours 1 Co at 1.85 Å, 1 Rb at 3.25 Å
F ×2; neighbours 1 Be at 1.51 Å, 2 Rb at 2.64–2.71 Å
F ×2; neighbours 1 Be at 1.51 Å, 2 Rb at 2.63–2.70 Å
F ×2; neighbours 1 Be at 1.63 Å, 1 Rb at 2.83 Å
F ×2; neighbours 1 Be at 1.61 Å, 1 Rb at 2.83 Å
F ×2; neighbours 1 Be at 1.55 Å, 2 Rb at 2.75–2.81 Å
F ×2; neighbours 1 Be at 1.56 Å, 2 Rb at 2.86–2.89 Å
F ×2; neighbours 1 Be at 1.54 Å, 1 Rb at 2.72 Å
F ×2; neighbours 1 Be at 1.55 Å, 1 Rb at 2.76 Å
Volume 274.7 Å³ per formula unit, formation energy -600 kcal/mol

---

Tl2Be3Co2F12
Space group P2_13 (No. 198), 76 atoms in the conventional cell
Cell: a = 10.015 Å
Be ×12; neighbours 4 F at 1.53–1.55 Å
Tl ×4; neighbours 3 F at 2.85 Å
Tl ×4; neighbours 6 F at 2.91–3.01 Å
Co ×4; neighbours 6 F at 2.02–2.03 Å
Co ×4; neighbours 6 F at 2.03 Å
F ×12; neighbours 1 Be at 1.54 Å, 1 Co at 2.03 Å, 1 Tl at 2.85 Å
F ×12; neighbours 1 Be at 1.55 Å, 1 Co at 2.03 Å
F ×12; neighbours 1 Be at 1.55 Å, 1 Co at 2.04 Å, 1 Tl at 3.01 Å
F ×12; neighbours 1 Be at 1.53 Å, 1 Co at 2.02 Å, 1 Tl at 2.91 Å
Volume 251.1 Å³ per formula unit, formation energy -1236 kcal/mol
Same arrangement of atoms: Tl2Mn2S3O12, Tl2Mg2Mo3O12, Tl2Be3Ni2F12, Tl2Cd2S3O12

---

MgBe2Co4O8
Space group R-3m (No. 166), 45 atoms in the conventional cell
Cell: a = 5.651 Å, c = 14.388 Å
Mg ×3; neighbours 6 O at 2.01 Å
Be ×6; neighbours 4 O at 1.55–1.79 Å
Co ×3; neighbours 6 O at 2.04 Å
Co ×9; neighbours 6 O at 1.95–2.11 Å
O ×18; neighbours 1 Be at 1.79 Å, 1 Mg at 2.01 Å, 3 Co at 2.04–2.11 Å
O ×6; neighbours 1 Be at 1.55 Å, 3 Co at 1.95 Å
Volume 132.6 Å³ per formula unit, formation energy -600 kcal/mol
Same arrangement of atoms: MgZn2Fe4S8, MgZn2Mn4S8

---

Be2MnCo
Space group Fm-3m (No. 225), 16 atoms in the conventional cell
Cell: a = 5.330 Å
Mn ×4; neighbours 8 Be at 2.31 Å, 6 Co at 2.67 Å
Be ×8; neighbours 4 Mn at 2.31 Å, 4 Co at 2.31 Å
Co ×4; neighbours 8 Be at 2.31 Å, 6 Mn at 2.67 Å
Volume 37.9 Å³ per formula unit, formation energy -20 kcal/mol
Same arrangement of atoms: GdDyZn2, PrSmTl2, YbEuCd2, MgYbHg2

---

Be2CoNi
Space group Fm-3m (No. 225), 16 atoms in the conventional cell
Cell: a = 5.184 Å
Be ×8; neighbours 4 Ni at 2.24 Å, 4 Co at 2.24 Å
Co ×4; neighbours 8 Be at 2.24 Å, 6 Ni at 2.59 Å
Ni ×4; neighbours 8 Be at 2.24 Å, 6 Co at 2.59 Å
Volume 34.8 Å³ per formula unit, formation energy -36 kcal/mol
Same arrangement of atoms: YScAl2, LaAcCd2, HoLuAu2, Mg2YbPr

---

BeCo2O4
Space group Pnma (No. 62), 28 atoms in the conventional cell
Cell: a = 8.899 Å, b = 2.855 Å, c = 9.182 Å
Be ×4; neighbours 3 O at 1.50–1.55 Å
Co ×4; neighbours 6 O at 1.86–1.96 Å
Co ×4; neighbours 6 O at 1.91–1.93 Å
O ×4; neighbours 4 Co at 1.91–1.96 Å
O ×4; neighbours 1 Be at 1.50 Å, 2 Co at 1.86 Å
O ×4; neighbours 1 Be at 1.53 Å, 3 Co at 1.92 Å
O ×4; neighbours 1 Be at 1.55 Å, 3 Co at 1.89 Å
Volume 58.3 Å³ per formula unit, formation energy -279 kcal/mol

Crystal structures (±0.05 eV per atom)

BeCo2P
Space group Fm-3m (No. 225), 16 atoms in the conventional cell
Cell: a = 5.319 Å
Be ×4 at 0.0000 0.0000 0.5000; neighbours 8 Co at 2.30 Å
Co ×8 at 0.2500 0.7500 0.2500; neighbours 4 P at 2.30 Å, 4 Be at 2.30 Å, 6 Co at 2.66 Å
P ×4 at 0.5000 0.0000 0.5000; neighbours 8 Co at 2.30 Å
Volume 37.6 Å³ per formula unit, formation energy −1.60 eV per formula unit

---

Be2CoRh
Space group P4/mmm (No. 123), 4 atoms in the conventional cell
Cell: a = 3.782 Å, c = 2.719 Å
Be ×2 at 0.0000 0.5000 0.5000; neighbours 4 Co at 2.33 Å, 4 Rh at 2.33 Å
Co ×1 at 0.5000 0.5000 0.0000; neighbours 8 Be at 2.33 Å, 4 Rh at 2.67 Å, 2 Co at 2.72 Å
Rh ×1 at 0.0000 0.0000 0.0000; neighbours 8 Be at 2.33 Å, 4 Co at 2.67 Å, 2 Rh at 2.72 Å
Volume 38.9 Å³ per formula unit, formation energy −1.70 eV per formula unit

---

BeCo2Si
Space group P4/mmm (No. 123), 4 atoms in the conventional cell
Cell: a = 2.699 Å, c = 5.259 Å
Be ×1 at 0.5000 0.5000 0.0000; neighbours 8 Co at 2.31 Å
Co ×2 at 0.0000 0.0000 0.2459; neighbours 4 Be at 2.31 Å, 4 Si at 2.33 Å, 6 Co at 2.59–2.70 Å
Si ×1 at 0.5000 0.5000 0.5000; neighbours 8 Co at 2.33 Å
Volume 38.3 Å³ per formula unit, formation energy −1.84 eV per formula unit

---

Be2Cr
Space group P6_3/mmc (No. 194), 12 atoms in the conventional cell
Cell: a = 4.230 Å, c = 6.918 Å
Be ×2 at 0.0000 0.0000 0.0000; neighbours 6 Be at 2.13 Å, 6 Cr at 2.48 Å
Be ×6 at 0.8301 0.6601 0.2500; neighbours 6 Be at 2.07–2.16 Å, 6 Cr at 2.47 Å
Cr ×4 at 0.3333 0.6667 0.0624; neighbours 12 Be at 2.47 Å, 4 Cr at 2.59 Å
Volume 26.8 Å³ per formula unit, formation energy −0.60 eV per formula unit